# Crystal structures (computed, from a machine-learned potential, ±0.03 eV/atom)

### NaTbMnWO6
Space group F-43m (No. 216), 40 atoms in the conventional cell
Cell: a = 7.854 Å
Na ×4 at 0.7500 0.2500 0.7500; neighbours 12 O at 2.78 Å
Tb ×4 at 0.2500 0.7500 0.2500; neighbours 12 O at 2.78 Å
Mn ×4 at 0.0000 0.0000 0.0000; neighbours 6 O at 2.04 Å
W ×4 at 0.0000 0.5000 0.0000; neighbours 6 O at 1.89 Å
O ×24 at 0.7593 0.5000 0.0000; neighbours 1 W at 1.89 Å, 1 Mn at 2.04 Å, 2 Na at 2.78 Å, 2 Tb at 2.78 Å
Volume 121.1 Å³ per formula unit, formation energy -2.451 eV/atom
Same arrangement of atoms: KEuFeZrO6, BaCaDyNbO6, BaCaCeNbO6, KCaLaSeO6

---

### Na4Mn4Ti5O18
Space group Pba2 (No. 32), 62 atoms in the conventional cell
Cell: a = 9.283 Å, b = 26.030 Å, c = 2.895 Å
Na ×4 at 0.1694 0.4926 0.9962; neighbours 7 O at 2.29–2.89 Å
Na ×4 at 0.2068 0.7044 0.9989; neighbours 9 O at 2.38–2.93 Å
Ti ×2 at 0.0000 0.0000 0.0355; neighbours 6 O at 1.87–2.03 Å, 2 Ti at 2.89 Å
Ti ×4 at 0.0182 0.6051 0.9988; neighbours 6 O at 1.91–2.01 Å, 2 Ti at 2.89 Å
Ti ×4 at 0.1416 0.3098 0.4990; neighbours 6 O at 1.92–1.99 Å, 2 Ti at 2.89 Å
Mn ×4 at 0.0243 0.8072 0.9992; neighbours 5 O at 1.91–2.16 Å
Mn ×4 at 0.1398 0.0902 0.5001; neighbours 6 O at 1.92–2.31 Å
O ×4 at 0.9901 0.9235 0.0009; neighbours 2 Mn at 1.92 Å, 1 Ti at 2.00 Å
O ×4 at 0.0227 0.4404 0.4984; neighbours 2 Ti at 1.91 Å, 4 Na at 2.40–2.89 Å
O ×4 at 0.0523 0.6574 0.4986; neighbours 3 Ti at 1.99–2.01 Å, 2 Na at 2.38 Å
O ×4 at 0.0944 0.1705 0.4993; neighbours 3 Mn at 1.91–2.13 Å, 2 Na at 2.51 Å
O ×4 at 0.0899 0.2650 0.9989; neighbours 2 Ti at 1.92 Å, 1 Mn at 2.16 Å, 2 Na at 2.46–2.87 Å
O ×4 at 0.1406 0.0015 0.4988; neighbours 2 Ti at 1.87–2.03 Å, 2 Na at 2.29 Å, 1 Mn at 2.31 Å
O ×4 at 0.1553 0.7878 0.4991; neighbours 2 Mn at 1.96 Å, 1 Ti at 1.97 Å, 2 Na at 2.65 Å
O ×4 at 0.1717 0.3596 0.9987; neighbours 3 Ti at 1.96–1.99 Å
O ×4 at 0.2211 0.5919 0.9982; neighbours 1 Ti at 1.92 Å, 2 Mn at 1.94 Å, 2 Na at 2.63–2.93 Å
Volume 349.7 Å³ per formula unit, formation energy -2.646 eV/atom

---

### Na6Mn2V4O15
Space group P2/c (No. 13), 54 atoms in the conventional cell
Cell: a = 7.315 Å, b = 5.495 Å, c = 17.187 Å, β = 90.11 °
Na ×2 at 0.0000 0.2347 0.2500; neighbours 6 O at 2.35–2.84 Å
Na ×2 at 0.5000 0.1785 0.2500; neighbours 8 O at 2.31–2.82 Å
Na ×4 at 0.4935 0.7305 0.0790; neighbours 6 O at 2.25–2.96 Å
Na ×4 at 0.0378 0.7296 0.0954; neighbours 8 O at 2.31–2.98 Å
Mn ×4 at 0.7544 0.2551 0.0903; neighbours 6 O at 2.12–2.26 Å
V ×4 at 0.7593 0.7715 0.9466; neighbours 4 O at 1.71–1.73 Å
V ×4 at 0.7604 0.7287 0.2294; neighbours 4 O at 1.65–1.79 Å
O ×4 at 0.5493 0.7071 0.9086; neighbours 1 V at 1.71 Å, 1 Mn at 2.23 Å, 3 Na at 2.44–2.96 Å
O ×4 at 0.9426 0.7318 0.8842; neighbours 1 V at 1.73 Å, 1 Mn at 2.26 Å, 3 Na at 2.35–2.98 Å
O ×4 at 0.7573 0.0645 0.9831; neighbours 1 V at 1.73 Å, 1 Mn at 2.12 Å, 2 Na at 2.31–2.40 Å
O ×4 at 0.7864 0.5781 0.0239; neighbours 1 V at 1.71 Å, 1 Mn at 2.12 Å, 3 Na at 2.36–2.95 Å
O ×4 at 0.7237 0.4353 0.2026; neighbours 1 V at 1.70 Å, 1 Mn at 2.18 Å, 2 Na at 2.31–2.44 Å
O ×2 at 0.0000 0.7524 0.2500; neighbours 2 V at 1.79 Å, 4 Na at 2.65–2.84 Å
O ×4 at 0.7290 0.9274 0.1552; neighbours 1 V at 1.69 Å, 1 Mn at 2.13 Å, 3 Na at 2.42–2.72 Å
O ×4 at 0.6550 0.8163 0.3098; neighbours 1 V at 1.65 Å, 3 Na at 2.25–2.81 Å
Volume 345.4 Å³ per formula unit, formation energy -2.345 eV/atom